## Crystal structures (computed, ±0.05 eV/atom)

K5Dy3I12
Space group P-62m (No. 189), 20 atoms in the conventional cell
Cell: a = 14.309 Å, c = 4.596 Å
K ×3 at 0.7146 0.0000 0.5000
K ×2 at 0.6667 0.3333 0.5000
Dy ×3 at 0.3238 0.0000 0.0000
I ×3 at 0.1734 0.0000 0.5000
I ×6 at 0.2487 0.4483 0.0000
I ×3 at 0.0000 0.4686 0.5000
Volume 814.9 Å³ per formula unit, formation energy -1.639 eV/atom

K3Na5V3Mo5O24
Space group P1 (No. 1), 40 atoms in the conventional cell
Cell: a = 7.648 Å, b = 7.701 Å, c = 7.702 Å, α = 89.99 °, β = 89.92 °, γ = 89.97 °
K ×1 at 0.7462 0.7492 0.2519
K ×1 at 0.2531 0.2506 0.2508
K ×1 at 0.7462 0.2508 0.2509
Na ×1 at 0.2621 0.7511 0.2592
Na ×1 at 0.2607 0.7519 0.7515
Na ×1 at 0.7382 0.7516 0.7508
Na ×1 at 0.2614 0.2575 0.7516
Na ×1 at 0.7376 0.2578 0.7518
V ×1 at 0.4997 0.0199 0.5060
V ×1 at 0.4984 0.5015 0.0171
V ×1 at 0.4987 0.5211 0.5237
Mo ×1 at 0.0003 0.9996 0.9977
Mo ×1 at 0.0009 0.9934 0.5022
Mo ×1 at 0.4990 0.9984 0.9988
Mo ×1 at 0.0003 0.5013 0.9921
Mo ×1 at 0.0005 0.4948 0.4967
O ×1 at 0.0002 0.7504 0.9944
O ×1 at 0.0025 0.7481 0.5008
O ×1 at 0.4986 0.7494 0.9910
O ×1 at 0.4968 0.7429 0.5009
O ×1 at 0.0010 0.2478 0.9943
O ×1 at 0.0005 0.2484 0.5018
O ×1 at 0.4986 0.2455 0.9906
O ×1 at 0.4999 0.2415 0.5024
O ×1 at 0.2470 0.9970 0.9951
O ×1 at 0.2490 0.9981 0.5039
O ×1 at 0.7525 0.9991 0.9966
O ×1 at 0.7521 0.9989 0.5039
O ×1 at 0.2479 0.5018 0.9958
O ×1 at 0.2504 0.5016 0.5038
O ×1 at 0.7517 0.4996 0.9945
O ×1 at 0.7499 0.5017 0.5064
O ×1 at 0.0027 0.9961 0.2481
O ×1 at 0.9999 0.9971 0.7504
O ×1 at 0.4964 0.9948 0.2446
O ×1 at 0.5004 0.9949 0.7477
O ×1 at 0.0012 0.5002 0.2487
O ×1 at 0.0013 0.4979 0.7481
O ×1 at 0.4973 0.5006 0.2386
O ×1 at 0.4986 0.4962 0.7450
Volume 453.6 Å³ per formula unit, formation energy -2.202 eV/atom

SiO2
Space group F-43c (No. 219), 576 atoms in the conventional cell
Cell: a = 20.385 Å
Si ×96 at 0.4115 0.1666 0.2046
Si ×96 at 0.8450 0.4483 0.1531
O ×96 at 0.9184 0.1711 0.4168
O ×96 at 0.5676 0.2772 0.3080
O ×96 at 0.3837 0.7168 0.6491
O ×96 at 0.6376 0.0245 0.3322
Volume 44.1 Å³ per formula unit, formation energy -2.982 eV/atom

FeOF
Space group Ama2 (No. 40), 48 atoms in the conventional cell
Cell: a = 11.996 Å, b = 6.564 Å, c = 6.567 Å
Fe ×4 at 0.0000 0.5000 0.5365
Fe ×4 at 0.7500 0.4845 0.4644
Fe ×8 at 0.8753 0.5312 0.0005
O ×8 at 0.3769 0.1837 0.9991
O ×4 at 0.7500 0.5077 0.1812
O ×4 at 0.0000 0.5000 0.8190
F ×8 at 0.8735 0.2068 0.0006
F ×4 at 0.0000 0.5000 0.2083
F ×4 at 0.7500 0.5130 0.7902
Volume 32.3 Å³ per formula unit, formation energy -2.083 eV/atom

NaH4PO5
Space group P-1 (No. 2), 66 atoms in the conventional cell
Cell: a = 7.755 Å, b = 9.405 Å, c = 10.725 Å, α = 66.97 °, β = 73.81 °, γ = 88.57 °
Na ×2 at 0.3799 0.0921 0.0755
Na ×2 at 0.3463 0.7427 0.7995
Na ×2 at 0.3551 0.9277 0.4304
P ×2 at 0.2640 0.1111 0.7924
P ×2 at 0.2943 0.2546 0.4943
P ×2 at 0.0336 0.9919 0.6808
H ×2 at 0.2540 0.5920 0.4300
H ×2 at 0.1183 0.7120 0.4435
H ×2 at 0.3229 0.3888 0.8243
H ×2 at 0.4968 0.5011 0.7382
H ×2 at 0.3011 0.3481 0.1363
H ×2 at 0.4318 0.3996 0.9871
H ×2 at 0.0820 0.5959 0.0870
H ×2 at 0.9995 0.7519 0.0326
H ×2 at 0.3101 0.7840 0.2133
H ×2 at 0.2587 0.7880 0.0819
H ×2 at 0.1325 0.4161 0.2925
H ×2 at 0.9969 0.3175 0.2678
O ×2 at 0.3077 0.2558 0.6399
O ×2 at 0.1014 0.1569 0.5457
O ×2 at 0.0755 0.0349 0.8012
O ×2 at 0.4051 0.0023 0.7866
O ×2 at 0.2278 0.1783 0.8999
O ×2 at 0.2741 0.4162 0.4022
O ×2 at 0.4386 0.1703 0.4383
O ×2 at 0.1496 0.8711 0.6572
O ×2 at 0.8372 0.9686 0.7107
O ×2 at 0.2452 0.7013 0.4123
O ×2 at 0.3820 0.4862 0.8096
O ×2 at 0.4186 0.3303 0.0849
O ×2 at 0.1104 0.7026 0.0165
O ×2 at 0.3473 0.8302 0.1104
O ×2 at 0.0849 0.4081 0.2204
Volume 114.7 Å³ per formula unit, formation energy -1.759 eV/atom

NIO4
Space group P-1 (No. 2), 12 atoms in the conventional cell
Cell: a = 4.415 Å, b = 6.899 Å, c = 7.011 Å, α = 80.09 °, β = 84.83 °, γ = 73.16 °
I ×2 at 0.2549 0.4491 0.2562
N ×2 at 0.2764 0.8727 0.2183
O ×2 at 0.7044 0.9868 0.7068
O ×2 at 0.7703 0.2904 0.6427
O ×2 at 0.7121 0.1428 0.9502
O ×2 at 0.1631 0.5013 0.7873
Volume 100.6 Å³ per formula unit, formation energy -0.026 eV/atom